# ZnO with oxides of group 6 (calculated, ±0.17 eV)

| element | reaction | reaction energy per formula unit formed (eV) |
| --- | --- | --- |
| Cr | 2 CrO3 + ZnO → ZnCr2O7 | -0.08 |
| Mo | 2 MoO3 + ZnO → ZnMo2O7 | 0.25 |
| W | 2 WO3 + ZnO → ZnW2O7 | 0.14 |

# Crystal structures (±0.05 eV per atom)

### CaMnAl4H5SiP3O20
Space group C2/m (No. 12), 140 atoms in the conventional cell
Cell: a = 17.096 Å, b = 11.416 Å, c = 7.288 Å, β = 113.71 °
Ca ×4 at 0.5000 0.2422 0.5000; neighbours 8 O at 2.42–2.88 Å
Mn ×4 at 0.7136 0.0000 0.4473; neighbours 7 O at 2.10–2.35 Å
Al ×8 at 0.3676 0.1335 0.0018; neighbours 6 O at 1.81–2.13 Å
Al ×8 at 0.3825 0.3713 0.7291; neighbours 6 O at 1.82–1.95 Å
Si ×4 at 0.9477 0.0000 0.1626; neighbours 4 O at 1.62 Å
P ×4 at 0.5336 0.0000 0.2668; neighbours 4 O at 1.52–1.59 Å
P ×8 at 0.2902 0.2457 0.3061; neighbours 4 O at 1.51–1.54 Å
H ×4 at 0.1906 0.0000 0.8773; neighbours 1 O at 0.97 Å
H ×4 at 0.3262 0.0000 0.1971; neighbours 1 O at 0.96 Å
H ×8 at 0.4542 0.2898 0.0461; neighbours 1 O at 0.98 Å
H ×4 at 0.8613 0.0000 0.4372; neighbours 1 O at 0.99 Å
O ×4 at 0.5930 0.0000 0.1461; neighbours 1 P at 1.59 Å, 2 Al at 2.13 Å, 1 Mn at 2.33 Å
O ×4 at 0.5956 0.0000 0.4850; neighbours 1 P at 1.52 Å, 1 Mn at 2.14 Å
O ×8 at 0.5040 0.6167 0.2551; neighbours 1 Si at 1.62 Å, 1 Al at 1.90 Å, 1 Ca at 2.43 Å
O ×8 at 0.7304 0.8527 0.2405; neighbours 1 P at 1.54 Å, 1 Al at 1.89 Å, 1 Mn at 2.35 Å
O ×8 at 0.2376 0.1380 0.3153; neighbours 1 P at 1.54 Å, 1 Al at 1.95 Å, 1 Mn at 2.24 Å
O ×8 at 0.3356 0.2245 0.1683; neighbours 1 P at 1.51 Å, 1 Al at 1.84 Å, 1 Ca at 2.88 Å
O ×4 at 0.9058 0.0000 0.9175; neighbours 1 Si at 1.64 Å, 2 Al at 1.94 Å
O ×8 at 0.4770 0.1095 0.2172; neighbours 1 P at 1.53 Å, 1 Al at 1.92 Å, 1 Ca at 2.46 Å
O ×8 at 0.3617 0.2680 0.5136; neighbours 1 P at 1.54 Å, 1 Al at 1.88 Å, 1 Ca at 2.42 Å
O ×4 at 0.8666 0.0000 0.2278; neighbours 1 H at 0.97 Å, 1 Si at 1.64 Å
O ×4 at 0.3218 0.0000 0.0610; neighbours 1 H at 0.96 Å, 2 Al at 1.84 Å
O ×8 at 0.4116 0.2582 0.9217; neighbours 1 H at 0.98 Å, 2 Al at 1.81 Å
O ×4 at 0.8474 0.0000 0.5564; neighbours 1 H at 0.99 Å, 2 Al at 1.87 Å, 1 Mn at 2.10 Å
Volume 325.6 Å³ per formula unit, formation energy -94.48 eV per formula unit

### KICl2O
Space group P1 (No. 1), 10 atoms in the conventional cell
Cell: a = 4.252 Å, b = 7.925 Å, c = 8.059 Å, α = 90.20 °, β = 99.31 °, γ = 90.67 °
K ×1 at 0.8367 0.7487 0.4009; neighbours 1 O at 2.69 Å, 6 Cl at 3.10–3.22 Å
K ×1 at 0.1632 0.2466 0.5991; neighbours 1 O at 2.69 Å, 6 Cl at 3.10–3.21 Å
I ×1 at 0.0274 0.4816 0.9887; neighbours 1 O at 1.86 Å, 2 Cl at 2.56–2.58 Å
I ×1 at 0.9727 0.9814 0.0113; neighbours 1 O at 1.86 Å, 2 Cl at 2.56–2.59 Å
Cl ×1 at 0.6997 0.5169 0.6921; neighbours 1 I at 2.58 Å, 3 K at 3.10 Å
Cl ×1 at 0.3113 0.0187 0.3064; neighbours 1 I at 2.59 Å, 3 K at 3.10 Å
Cl ×1 at 0.3066 0.4806 0.2944; neighbours 1 I at 2.56 Å, 3 K at 3.10–3.21 Å
Cl ×1 at 0.6830 0.9787 0.7074; neighbours 1 I at 2.56 Å, 3 K at 3.11–3.22 Å
O ×1 at 0.8154 0.7726 0.0668; neighbours 1 I at 1.86 Å, 1 K at 2.69 Å
O ×1 at 0.1841 0.2742 0.9329; neighbours 1 I at 1.86 Å, 1 K at 2.69 Å
Volume 134.0 Å³ per formula unit, formation energy -4.81 eV per formula unit

Rb2Li2SiO4
Space group P-1 (No. 2), 18 atoms in the conventional cell
Cell: a = 5.432 Å, b = 5.602 Å, c = 8.609 Å, α = 83.69 °, β = 74.85 °, γ = 85.84 °
Rb ×2 at 0.4742 0.8480 0.7354
Rb ×2 at 0.7904 0.7251 0.0213
Li ×2 at 0.9292 0.1854 0.4384
Li ×2 at 0.6968 0.5926 0.4197
Si ×2 at 0.1465 0.6865 0.2789
O ×2 at 0.9990 0.5605 0.7203
O ×2 at 0.9181 0.8663 0.3806
O ×2 at 0.2701 0.7947 0.0956
O ×2 at 0.3608 0.6424 0.3863
Volume 125.5 Å³ per formula unit, formation energy -22.55 eV per formula unit

KMgHC2O10
Space group P1 (No. 1), 15 atoms in the conventional cell
Cell: a = 4.789 Å, b = 6.515 Å, c = 6.537 Å, α = 93.75 °, β = 101.66 °, γ = 108.86 °
K ×1 at 0.3914 0.9854 0.3494
Mg ×1 at 0.6102 0.5550 0.1156
H ×1 at 0.7410 0.9788 0.9711
C ×1 at 0.1247 0.7130 0.8582
C ×1 at 0.9642 0.2652 0.1223
O ×1 at 0.8863 0.6308 0.9139
O ×1 at 0.9525 0.0780 0.0163
O ×1 at 0.7891 0.7182 0.5458
O ×1 at 0.2696 0.2906 0.6743
O ×1 at 0.1160 0.7692 0.6620
O ×1 at 0.2219 0.4036 0.1956
O ×1 at 0.8137 0.7974 0.3538
O ×1 at 0.0081 0.2775 0.6162
O ×1 at 0.3941 0.7538 0.9623
O ×1 at 0.7172 0.2834 0.1431
Volume 187.1 Å³ per formula unit, formation energy -19.59 eV per formula unit

NiC14N2S2O3
Space group P-1 (No. 2), 88 atoms in the conventional cell
Cell: a = 9.818 Å, b = 10.652 Å, c = 11.774 Å, α = 94.39 °, β = 95.75 °, γ = 91.81 °
Ni ×2 at 0.8376 0.6362 0.6784
Ni ×2 at 0.3446 0.9233 0.0843
C ×2 at 0.7686 0.8776 0.5784
C ×2 at 0.2759 0.6420 0.0666
C ×2 at 0.6889 0.9744 0.5486
C ×2 at 0.1913 0.5382 0.0409
C ×2 at 0.5446 0.9572 0.5251
C ×2 at 0.0476 0.5480 0.0243
C ×2 at 0.4997 0.8382 0.5569
C ×2 at 0.0073 0.6699 0.0574
C ×2 at 0.3640 0.7897 0.5576
C ×2 at 0.8742 0.7131 0.0642
C ×2 at 0.3228 0.6845 0.5793
C ×2 at 0.8385 0.8215 0.0866
C ×2 at 0.4017 0.5841 0.6174
C ×2 at 0.9218 0.9319 0.1148
C ×2 at 0.3589 0.4641 0.6439
C ×2 at 0.8819 0.0560 0.1413
C ×2 at 0.4718 0.3892 0.6715
C ×2 at 0.9952 0.1397 0.1706
C ×2 at 0.6025 0.4363 0.6836
C ×2 at 0.1263 0.1024 0.1607
C ×2 at 0.5479 0.6238 0.6267
C ×2 at 0.0642 0.9008 0.1103
C ×2 at 0.5930 0.7439 0.5918
C ×2 at 0.1051 0.7750 0.0844
C ×2 at 0.8283 0.0024 0.5941
C ×2 at 0.3343 0.5209 0.0714
C ×2 at 0.5804 0.3029 0.6887
C ×2 at 0.1065 0.2267 0.2032
S ×2 at 0.8087 0.5960 0.3603
S ×2 at 0.2868 0.8949 0.8761
S ×2 at 0.9129 0.4426 0.2922
S ×2 at 0.4057 0.0416 0.8158
N ×2 at 0.7337 0.7586 0.5923
N ×2 at 0.2442 0.7619 0.0824
N ×2 at 0.6514 0.5521 0.6685
N ×2 at 0.1714 0.9912 0.1277
O ×2 at 0.0384 0.5088 0.2651
O ×2 at 0.5271 0.9708 0.7900
O ×2 at 0.9556 0.3581 0.3804
O ×2 at 0.4518 0.1299 0.9160
O ×2 at 0.8238 0.3868 0.1968
O ×2 at 0.3254 0.0895 0.7229
Volume 305.1 Å³ per formula unit, formation energy 12.19 eV per formula unit

Pb4Bi3Sb5O21
Space group P1 (No. 1), 33 atoms in the conventional cell
Cell: a = 7.300 Å, b = 7.305 Å, c = 9.990 Å, α = 89.49 °, β = 89.75 °, γ = 60.43 °
Bi ×1 at 0.2806 0.8866 0.6474
Bi ×1 at 0.1540 0.7007 0.3628
Bi ×1 at 0.7119 0.1633 0.3628
Sb ×1 at 0.6677 0.6613 0.2985
Sb ×1 at 0.3348 0.3327 0.6972
Sb ×1 at 0.4996 0.4937 0.0020
Sb ×1 at 0.5001 0.9934 0.9972
Sb ×1 at 0.0012 0.4957 0.9986
Pb ×1 at 0.9996 0.9931 0.0006
Pb ×1 at 0.8305 0.8451 0.6605
Pb ×1 at 0.8062 0.3658 0.6805
Pb ×1 at 0.1831 0.1764 0.3182
O ×1 at 0.8008 0.7903 0.4025
O ×1 at 0.8026 0.3983 0.4076
O ×1 at 0.4061 0.7909 0.4070
O ×1 at 0.2047 0.2024 0.5882
O ×1 at 0.2085 0.5903 0.5898
O ×1 at 0.5994 0.2062 0.5920
O ×1 at 0.7972 0.7923 0.9548
O ×1 at 0.7959 0.4037 0.9537
O ×1 at 0.4055 0.7903 0.9569
O ×1 at 0.2040 0.1983 0.0447
O ×1 at 0.2031 0.5896 0.0429
O ×1 at 0.5951 0.1953 0.0396
O ×1 at 0.9926 0.0251 0.7564
O ×1 at 0.0059 0.0068 0.2458
O ×1 at 0.4690 0.4557 0.8095
O ×1 at 0.4554 0.0666 0.8051
O ×1 at 0.0766 0.4579 0.8089
O ×1 at 0.5417 0.5193 0.1940
O ×1 at 0.5318 0.9201 0.1881
O ×1 at 0.9280 0.5265 0.1887
O ×1 at 0.0066 0.9661 0.4975
Volume 463.3 Å³ per formula unit, formation energy -49.03 eV per formula unit

# TeO3 with oxides of the lanthanides (±6 kcal/mol)

element: La, Pr, Nd, Sm, Gd, Dy, Ho, Er, Tm, Lu
reaction: La2O3 + TeO3 → La2TeO6, Pr2O3 + TeO3 → Pr2TeO6, Nd2O3 + TeO3 → Nd2TeO6, Sm2O3 + TeO3 → Sm2TeO6, Gd2O3 + TeO3 → Gd2TeO6, Dy2O3 + TeO3 → Dy2TeO6, Ho2O3 + TeO3 → Ho2TeO6, Er2O3 + TeO3 → Er2TeO6, Tm2O3 + TeO3 → Tm2TeO6, Lu2O3 + TeO3 → Lu2TeO6
energy per formula unit of product (kcal/mol): -62, -56, -56, -54, -53, -52, -51, -51, -49, -43

# Crystal structures (±0.03 eV/atom)

MgCu4As2Cl2O8
Space group P-1 (No. 2), 17 atoms in the conventional cell
Cell: a = 4.699 Å, b = 6.740 Å, c = 7.080 Å, α = 95.42 °, β = 92.90 °, γ = 91.21 °
Mg ×1 at 0.0000 0.5000 0.0000
Cu ×2 at 0.6422 0.6467 0.6478
Cu ×1 at 0.0000 0.0000 0.0000
Cu ×1 at 0.0000 0.0000 0.5000
As ×2 at 0.5268 0.7851 0.2208
Cl ×2 at 0.1556 0.6829 0.7147
O ×2 at 0.6767 0.8164 0.4440
O ×2 at 0.1977 0.2380 0.9245
O ×2 at 0.3222 0.9764 0.1791
O ×2 at 0.6686 0.4294 0.8094
Volume 222.9 Å³ per formula unit, formation energy −1.338 eV/atom

Li4CoSn3P4O16
Space group P1 (No. 1), 28 atoms in the conventional cell
Cell: a = 4.856 Å, b = 7.327 Å, c = 10.273 Å, α = 84.08 °, β = 84.33 °, γ = 85.35 °
Li ×1 at 0.8958 0.7305 0.9716
Li ×1 at 0.1267 0.2545 0.0739
Li ×1 at 0.4460 0.1544 0.4695
Li ×1 at 0.4770 0.7575 0.5103
Co ×1 at 0.0424 0.9245 0.2655
Sn ×1 at 0.4193 0.0525 0.8014
Sn ×1 at 0.6256 0.5138 0.2208
Sn ×1 at 0.8992 0.5147 0.7166
P ×1 at 0.1453 0.5311 0.4155
P ×1 at 0.3416 0.5183 0.9244
P ×1 at 0.6474 0.0048 0.0947
P ×1 at 0.8810 0.9659 0.5633
O ×1 at 0.2292 0.5500 0.5532
O ×1 at 0.2807 0.6944 0.3259
O ×1 at 0.2915 0.3570 0.3623
O ×1 at 0.1934 0.9716 0.5512
O ×1 at 0.3338 0.0265 0.1284
O ×1 at 0.1686 0.6442 0.8269
O ×1 at 0.3467 0.3184 0.8873
O ×1 at 0.1908 0.5202 0.0623
O ×1 at 0.7194 0.9971 0.9448
O ×1 at 0.7968 0.1513 0.1483
O ×1 at 0.7755 0.8180 0.1569
O ×1 at 0.6286 0.5885 0.9186
O ×1 at 0.8319 0.5463 0.4093
O ×1 at 0.7205 0.1260 0.6330
O ×1 at 0.7674 0.7897 0.6403
O ×1 at 0.7780 0.9781 0.4238
Volume 360.8 Å³ per formula unit, formation energy −2.257 eV/atom